# Relaxed crystal structure (computed, ±0.7 kcal/mol per atom)

### CdHg3Te4
Space group P-43m (No. 215), 8 atoms in the conventional cell
Cell: a = 6.462 Å
Cd ×1; neighbours 4 Te at 2.80 Å
Hg ×3; neighbours 4 Te at 2.80 Å
Te ×4; neighbours 1 Cd at 2.80 Å, 3 Hg at 2.80 Å
Volume 269.9 Å³ per formula unit, formation energy -52 kcal/mol
Same arrangement of atoms: CrZn3Te4, AlGa3N4, Zn3CrSe4, Al3GaN4


# Relaxed crystal structure (±0.03 eV per atom)

MgZn2Co2Si2O10
Space group P1 (No. 1), 17 atoms in the conventional cell
Cell: a = 5.408 Å, b = 5.993 Å, c = 6.651 Å, α = 73.81 °, β = 73.06 °, γ = 88.72 °
Mg ×1 at 0.1829 0.7961 0.1380
Zn ×1 at 0.8116 0.8700 0.7356
Zn ×1 at 0.2854 0.1799 0.2998
Co ×1 at 0.8738 0.4522 0.5512
Co ×1 at 0.9372 0.4202 0.0464
Si ×1 at 0.3180 0.1394 0.7606
Si ×1 at 0.6731 0.8971 0.2545
O ×1 at 0.1857 0.1762 0.0024
O ×1 at 0.0967 0.1476 0.6300
O ×1 at 0.8341 0.7938 0.0543
O ×1 at 0.8346 0.8054 0.4321
O ×1 at 0.3671 0.8365 0.3344
O ×1 at 0.6689 0.1855 0.1912
O ×1 at 0.5583 0.3263 0.6047
O ×1 at 0.4288 0.8847 0.8259
O ×1 at 0.0887 0.4573 0.2576
O ×1 at 0.9433 0.5451 0.7715
Volume 197.6 Å³ per formula unit, formation energy -36.55 eV per formula unit